Crystal structures (calculated, ±5 kJ/mol per atom)

### TbOsB4
Space group Pbam (No. 55), 24 atoms in the conventional cell
Cell: a = 5.955 Å, b = 11.526 Å, c = 3.556 Å
Tb ×4; neighbours 14 B at 2.64–2.77 Å, 4 Os at 2.96–3.12 Å, 5 Tb at 3.56–3.78 Å
B ×4; neighbours 3 B at 1.80–1.87 Å, 2 Os at 2.25 Å, 4 Tb at 2.73–2.77 Å
B ×4; neighbours 3 B at 1.74–1.84 Å, 2 Os at 2.33 Å, 4 Tb at 2.74 Å
B ×4; neighbours 3 B at 1.72–1.75 Å, 4 Os at 2.39 Å, 2 Tb at 2.64 Å
B ×4; neighbours 3 B at 1.75–1.87 Å, 2 Os at 2.33 Å, 4 Tb at 2.71–2.77 Å
Os ×4; neighbours 10 B at 2.25–2.40 Å, 3 Os at 2.72–3.56 Å, 4 Tb at 2.96–3.12 Å
Volume 61.0 Å³ per formula unit, formation energy −347 kJ/mol

---

### Rb2NaYCl6
Space group Fm-3m (No. 225), 40 atoms in the conventional cell
Cell: a = 10.534 Å
Rb ×8; neighbours 12 Cl at 3.72 Å
Na ×4; neighbours 6 Cl at 2.67 Å
Y ×4; neighbours 6 Cl at 2.60 Å
Cl ×24; neighbours 1 Y at 2.60 Å, 1 Na at 2.67 Å, 4 Rb at 3.72 Å
Volume 292.3 Å³ per formula unit, formation energy −2359 kJ/mol

---

### Li4BaO3
Space group Fmmm (No. 69), 64 atoms in the conventional cell
Cell: a = 5.701 Å, b = 9.090 Å, c = 13.181 Å
Ba ×8; neighbours 9 O at 2.74–3.05 Å
Li ×16; neighbours 4 O at 1.89–2.43 Å
Li ×16; neighbours 4 O at 1.90–2.09 Å
O ×8; neighbours 4 Li at 1.90 Å, 4 Ba at 2.91 Å
O ×8; neighbours 6 Li at 1.90–2.43 Å, 2 Ba at 2.74 Å
O ×8; neighbours 6 Li at 1.89–2.09 Å, 3 Ba at 2.95–3.05 Å
Volume 85.4 Å³ per formula unit, formation energy −1684 kJ/mol

---

### BSF7
Space group Pnma (No. 62), 36 atoms in the conventional cell
Cell: a = 9.309 Å, b = 5.624 Å, c = 8.795 Å
B ×4; neighbours 4 F at 1.38–1.40 Å
S ×4; neighbours 3 F at 1.51 Å
F ×8; neighbours 1 B at 1.40 Å
F ×8; neighbours 1 S at 1.51 Å
F ×4; neighbours 1 S at 1.51 Å
F ×4; neighbours 1 B at 1.40 Å
F ×4; neighbours 1 B at 1.38 Å
Volume 115.1 Å³ per formula unit, formation energy −2041 kJ/mol

---

### Li6Co6O5F11
Space group P1 (No. 1), 28 atoms in the conventional cell
Cell: a = 5.889 Å, b = 5.903 Å, c = 10.162 Å, α = 90.76 °, β = 106.10 °, γ = 119.53 °
Li ×1; neighbours 4 O at 1.89–2.00 Å
Li ×1; neighbours 6 F at 1.96–2.11 Å
Li ×1; neighbours 4 F at 1.92–2.01 Å
Li ×1; neighbours 1 O at 1.87 Å, 3 F at 1.89–1.90 Å
Li ×1; neighbours 5 F at 1.96–2.05 Å, 1 O at 2.14 Å
Li ×1; neighbours 4 F at 1.92–1.96 Å
Co ×1; neighbours 3 O at 1.95 Å, 3 F at 2.09–2.13 Å
Co ×1; neighbours 3 O at 1.92–1.94 Å, 3 F at 2.11–2.23 Å
Co ×1; neighbours 1 O at 1.74 Å, 5 F at 1.99–2.07 Å
Co ×1; neighbours 3 O at 1.94–1.96 Å, 3 F at 2.09–2.12 Å
Co ×1; neighbours 3 O at 1.94–1.96 Å, 3 F at 2.08–2.13 Å
Co ×1; neighbours 1 O at 1.96 Å, 5 F at 1.99–2.07 Å
O ×1; neighbours 1 Li at 1.89 Å, 3 Co at 1.92–1.96 Å
O ×1; neighbours 1 Li at 1.91 Å, 3 Co at 1.94–1.96 Å
O ×1; neighbours 1 Li at 1.91 Å, 3 Co at 1.94–1.96 Å
O ×1; neighbours 2 Co at 1.74–1.96 Å, 2 Li at 2.00–2.14 Å
O ×1; neighbours 1 Li at 1.87 Å, 3 Co at 1.94 Å
F ×1; neighbours 1 Li at 1.92 Å, 3 Co at 2.12 Å
F ×1; neighbours 2 Li at 1.94–2.02 Å, 2 Co at 2.09 Å
F ×1; neighbours 2 Li at 1.92–2.00 Å, 2 Co at 2.08 Å
F ×1; neighbours 3 Li at 1.90–2.02 Å, 1 Co at 1.99 Å
F ×1; neighbours 3 Li at 1.89–1.99 Å, 1 Co at 1.99 Å
F ×1; neighbours 2 Li at 1.90–2.11 Å, 2 Co at 2.03–2.07 Å
F ×1; neighbours 1 Li at 1.95 Å, 3 Co at 2.04–2.23 Å
F ×1; neighbours 2 Li at 2.01–2.04 Å, 2 Co at 2.06 Å
F ×1; neighbours 2 Li at 1.92–1.96 Å, 2 Co at 2.10 Å
F ×1; neighbours 2 Li at 1.96–2.02 Å, 2 Co at 2.04–2.12 Å
F ×1; neighbours 2 Li at 1.95–2.05 Å, 2 Co at 2.03–2.11 Å
Volume 290.5 Å³ per formula unit, formation energy −6025 kJ/mol

---

### Tb3HoCo8
Space group R3m (No. 160), 36 atoms in the conventional cell
Cell: a = 5.079 Å, c = 24.882 Å
Tb ×3; neighbours 12 Co at 2.98 Å, 4 Tb at 3.11 Å
Tb ×3; neighbours 12 Co at 2.98 Å, 1 Ho at 3.11 Å, 3 Tb at 3.11 Å
Tb ×3; neighbours 12 Co at 2.97 Å, 3 Ho at 3.11 Å, 1 Tb at 3.11 Å
Ho ×3; neighbours 12 Co at 2.97 Å, 4 Tb at 3.11 Å
Co ×3; neighbours 6 Co at 2.53 Å, 3 Ho at 2.98 Å, 3 Tb at 2.98 Å
Co ×3; neighbours 6 Co at 2.54 Å, 6 Tb at 2.98 Å
Co ×9; neighbours 6 Co at 2.53 Å, 4 Tb at 2.97 Å, 2 Ho at 2.97 Å
Co ×9; neighbours 6 Co at 2.53 Å, 1 Ho at 2.97 Å, 5 Tb at 2.97 Å
Volume 185.3 Å³ per formula unit, formation energy −224 kJ/mol